# Relaxed crystal structures (computed, ±0.05 eV/atom)

C4H12O3P2
Space group C2/c (No. 15), 84 atoms in the conventional cell
Cell: a = 7.882 Å, b = 8.528 Å, c = 12.101 Å, β = 108.40 °
P ×8 at 0.4744 0.6394 0.3617
H ×8 at 0.3930 0.8813 0.4311
H ×8 at 0.4791 0.7385 0.5415
H ×8 at 0.6289 0.8471 0.4872
H ×8 at 0.7147 0.0389 0.3920
H ×8 at 0.6618 0.1866 0.2822
H ×8 at 0.7210 0.9945 0.2489
C ×8 at 0.4970 0.7933 0.4645
C ×8 at 0.7446 0.0840 0.3161
O ×4 at 0.5000 0.7301 0.2500
O ×8 at 0.1035 0.0090 0.4001
Volume 193.0 Å³ per formula unit, formation energy -0.650 eV/atom

PbH3CPO3
Space group R-3 (No. 148), 162 atoms in the conventional cell
Cell: a = 19.593 Å, c = 6.889 Å
P ×18 at 0.5463 0.6061 0.3354
H ×18 at 0.1997 0.6853 0.8252
H ×18 at 0.7898 0.5488 0.1801
H ×18 at 0.4173 0.5898 0.3010
Pb ×18 at 0.7121 0.7777 0.1915
C ×18 at 0.8590 0.4553 0.5767
O ×18 at 0.6506 0.5705 0.8822
O ×18 at 0.9403 0.6797 0.1557
O ×18 at 0.7956 0.6551 0.8631
Volume 127.2 Å³ per formula unit, formation energy -1.212 eV/atom

PrH2CP2O6
Space group C2/m (No. 12), 48 atoms in the conventional cell
Cell: a = 8.228 Å, b = 13.650 Å, c = 5.267 Å, β = 113.08 °
Pr ×4 at 0.5000 0.7334 0.5000
P ×8 at 0.2541 0.8849 0.1292
H ×4 at 0.3143 0.0000 0.4881
H ×4 at 0.5903 0.5000 0.2608
C ×4 at 0.7255 0.5000 0.2693
O ×8 at 0.3037 0.6938 0.7120
O ×8 at 0.4498 0.8617 0.2117
O ×8 at 0.3548 0.6182 0.1794
Volume 136.1 Å³ per formula unit, formation energy -2.041 eV/atom